## Reactions of solids, 0 K (calculated, from a machine-learned potential)

K3N + ScI3 ⟶ 3 KI + ScN   −1083 ± 30 kJ/mol
2 MgCl2 + ZrSe2 ⟶ 2 MgSe + ZrCl4   151 ± 30 kJ/mol
3 Ag2O + Lu2Se3 ⟶ 3 Ag2Se + Lu2O3   −915 ± 40 kJ/mol
2 K3N + 3 ZnF2 ⟶ 6 KF + Zn3N2   −1486 ± 60 kJ/mol
3 NaF + NdI3 ⟶ 3 NaI + NdF3   −246 ± 7 kJ/mol
3 K2S + 2 LaN ⟶ 2 K3N + La2S3   804 ± 40 kJ/mol

3 MgBr2 + Al2S3 → 3 MgS + 2 AlBr3   1.75 ± 0.3 eV
Li3N + YBr3 → 3 LiBr + YN   −4.19 ± 0.3 eV
2 BaTe + ZrI4 → 2 BaI2 + ZrTe2   −2.16 ± 0.3 eV
2 AgBr + BaCl2 → 2 AgCl + BaBr2   0.52 ± 0.05 eV
3 Rb2S + La2Te3 → 3 Rb2Te + La2S3   −2.96 ± 0.4 eV
BeS + BaF2 → BeF2 + BaS   −0.38 ± 0.11 eV
Ga2Te3 + 2 NdN → 2 GaN + Nd2Te3   −2.99 ± 0.3 eV
3 K2S + 2 LuI3 → 6 KI + Lu2S3   −9.29 ± 0.4 eV

3 Li2O + Lu2S3 = 3 Li2S + Lu2O3
Formation energies (eV): Li2O -6.229; Lu2S3 -11.690; Li2S -4.634; Lu2O3 -19.872.
ΔE = 3×(-4.634) + 1×(-19.872) − 3×(-6.229) − 1×(-11.690) ≈ -3.40 ± 0.3 eV

3 Na2S + Gd2Se3 = 3 Na2Se + Gd2S3
Formation energies (eV): Na2S -3.852; Gd2Se3 -10.823; Na2Se -3.805; Gd2S3 -11.974.
ΔE = 3×(-3.805) + 1×(-11.974) − 3×(-3.852) − 1×(-10.823) ≈ -1.01 ± 0.4 eV

2 BaO + ZrS2 ⟶ 2 BaS + ZrO2   -437 ± 15 kJ/mol
3 K2Se + 2 ScBr3 ⟶ 6 KBr + Sc2Se3   -738 ± 50 kJ/mol
Nd2Te3 + 2 LuI3 ⟶ 2 NdI3 + Lu2Te3   -2 ± 40 kJ/mol
CsCl + AgF ⟶ CsF + AgCl   -35 ± 3 kJ/mol